Relaxed crystal structures (computed, from a machine-learned potential, ±0.03 eV per atom)

### LiTiP4O12
Space group P2_1 (No. 4), 36 atoms in the conventional cell
Cell: a = 7.313 Å, b = 8.563 Å, c = 7.488 Å, β = 92.20 °
Li ×2 at 0.7055 0.7238 0.0165; neighbours 3 O at 1.84–1.99 Å
Ti ×2 at 0.7439 0.4921 0.6539; neighbours 6 O at 1.92–2.14 Å
P ×2 at 0.9050 0.2991 0.0114; neighbours 4 O at 1.46–1.60 Å
P ×2 at 0.9285 0.8706 0.6348; neighbours 4 O at 1.48–1.60 Å
P ×2 at 0.6408 0.0780 0.1652; neighbours 4 O at 1.46–1.61 Å
P ×2 at 0.6373 0.1093 0.5524; neighbours 4 O at 1.47–1.59 Å
O ×2 at 0.9478 0.3944 0.1907; neighbours 2 P at 1.57–1.59 Å
O ×2 at 0.9590 0.4152 0.5167; neighbours 1 P at 1.48 Å, 1 Ti at 2.02 Å
O ×2 at 0.7054 0.9270 0.1017; neighbours 1 P at 1.46 Å, 1 Li at 1.85 Å
O ×2 at 0.9534 0.6840 0.0222; neighbours 1 P at 1.46 Å, 1 Li at 1.84 Å
O ×2 at 0.8410 0.7147 0.6322; neighbours 1 P at 1.48 Å, 1 Ti at 2.04 Å
O ×2 at 0.7132 0.2205 0.0541; neighbours 2 P at 1.58–1.60 Å
O ×2 at 0.8580 0.4186 0.8734; neighbours 1 P at 1.49 Å, 1 Ti at 1.92 Å
O ×2 at 0.7741 0.9992 0.6622; neighbours 2 P at 1.58 Å
O ×2 at 0.7254 0.1167 0.3615; neighbours 2 P at 1.59–1.61 Å
O ×2 at 0.6387 0.2638 0.6394; neighbours 1 P at 1.47 Å, 1 Ti at 2.10 Å
O ×2 at 0.4375 0.1045 0.1684; neighbours 1 P at 1.50 Å, 1 Li at 1.99 Å, 1 Ti at 2.14 Å
O ×2 at 0.5463 0.5321 0.4651; neighbours 1 P at 1.50 Å, 1 Ti at 2.01 Å
Volume 234.3 Å³ per formula unit, formation energy -46.13 eV per formula unit

### LiTiP4O12
Space group C222_1 (No. 20), 144 atoms in the conventional cell
Cell: a = 9.076 Å, b = 11.436 Å, c = 18.461 Å
Li ×8 at 0.2401 0.9062 0.1506; neighbours 3 O at 1.82–2.14 Å
Ti ×8 at 0.7364 0.1996 0.3802; neighbours 6 O at 1.96–2.19 Å
P ×8 at 0.4108 0.3290 0.8655; neighbours 4 O at 1.47–1.60 Å
P ×8 at 0.4875 0.2363 0.4996; neighbours 4 O at 1.48–1.60 Å
P ×4 at 0.5000 0.1151 0.2500; neighbours 4 O at 1.48–1.59 Å
P ×8 at 0.2667 0.0288 0.6902; neighbours 4 O at 1.46–1.61 Å
P ×4 at 0.3825 0.0000 0.0000; neighbours 4 O at 1.50–1.58 Å
O ×8 at 0.4308 0.3557 0.6513; neighbours 1 P at 1.50 Å, 1 Ti at 1.96 Å
O ×8 at 0.6637 0.2325 0.6717; neighbours 1 P at 1.47 Å, 1 Li at 1.85 Å
O ×8 at 0.3348 0.2701 0.5183; neighbours 1 P at 1.48 Å, 1 Ti at 2.10 Å
O ×8 at 0.4032 0.3066 0.9511; neighbours 2 P at 1.57–1.60 Å
O ×8 at 0.4604 0.2507 0.0764; neighbours 1 P at 1.49 Å, 1 Ti at 2.04 Å
O ×8 at 0.6165 0.1808 0.2890; neighbours 1 P at 1.48 Å, 1 Ti at 2.02 Å
O ×8 at 0.7113 0.1383 0.8514; neighbours 1 P at 1.48 Å, 1 Ti at 1.99 Å
O ×8 at 0.5080 0.1020 0.5212; neighbours 2 P at 1.58–1.60 Å
O ×8 at 0.8213 0.0534 0.1353; neighbours 2 P at 1.57–1.60 Å
O ×8 at 0.5731 0.0307 0.1919; neighbours 2 P at 1.59–1.61 Å
O ×8 at 0.3015 0.0289 0.0686; neighbours 1 P at 1.50 Å, 1 Li at 2.14 Å, 1 Ti at 2.19 Å
O ×8 at 0.1991 0.0274 0.7623; neighbours 1 P at 1.46 Å, 1 Li at 1.82 Å
Volume 239.5 Å³ per formula unit, formation energy -46.10 eV per formula unit

### LiTiP2O7
Space group P-1 (No. 2), 22 atoms in the conventional cell
Cell: a = 6.285 Å, b = 6.431 Å, c = 6.758 Å, α = 83.82 °, β = 67.34 °, γ = 81.08 °
Li ×2 at 0.7035 0.0086 0.8300; neighbours 4 O at 1.91–2.10 Å
Ti ×2 at 0.9060 0.3543 0.2162; neighbours 6 O at 1.94–2.13 Å
P ×2 at 0.2145 0.1316 0.7639; neighbours 4 O at 1.49–1.58 Å
P ×2 at 0.3469 0.3923 0.3507; neighbours 4 O at 1.51–1.59 Å
O ×2 at 0.9343 0.0249 0.2541; neighbours 1 P at 1.52 Å, 1 Ti at 2.09 Å, 1 Li at 2.10 Å
O ×2 at 0.3843 0.0423 0.8637; neighbours 1 P at 1.49 Å, 2 Li at 1.91–1.93 Å
O ×2 at 0.3625 0.2127 0.5278; neighbours 2 P at 1.58 Å
O ×2 at 0.2179 0.3091 0.2325; neighbours 1 P at 1.52 Å, 1 Ti at 1.98 Å, 1 Li at 2.08 Å
O ×2 at 0.0564 0.3282 0.8775; neighbours 1 P at 1.55 Å, 2 Ti at 2.09–2.13 Å
O ×2 at 0.5979 0.4051 0.2058; neighbours 1 P at 1.51 Å, 1 Ti at 1.94 Å
O ×2 at 0.7731 0.4064 0.5391; neighbours 1 P at 1.51 Å, 1 Ti at 2.06 Å
Volume 124.3 Å³ per formula unit, formation energy -30.22 eV per formula unit

### LiTi2P3O12
Space group P2_12_12 (No. 18), 72 atoms in the conventional cell
Cell: a = 8.578 Å, b = 11.841 Å, c = 8.517 Å
Li ×4 at 0.9725 0.6793 0.0390; neighbours 4 O at 1.90–1.99 Å
Ti ×4 at 0.7159 0.1217 0.4995; neighbours 6 O at 1.89–1.95 Å
Ti ×4 at 0.2902 0.6116 0.9971; neighbours 6 O at 1.85–2.02 Å
P ×2 at 0.5000 0.5000 0.7081; neighbours 4 O at 1.50–1.55 Å
P ×2 at 0.5000 0.0000 0.2152; neighbours 4 O at 1.50–1.55 Å
P ×4 at 0.6416 0.8564 0.6440; neighbours 4 O at 1.51–1.55 Å
P ×4 at 0.6410 0.6484 0.1471; neighbours 4 O at 1.50–1.54 Å
O ×4 at 0.8947 0.5747 0.6891; neighbours 1 P at 1.50 Å, 1 Ti at 1.95 Å
O ×4 at 0.1499 0.8439 0.6774; neighbours 1 P at 1.50 Å, 1 Ti at 1.95 Å
O ×4 at 0.5985 0.5772 0.6099; neighbours 1 P at 1.50 Å, 1 Ti at 1.92 Å
O ×4 at 0.4725 0.8303 0.6003; neighbours 1 P at 1.53 Å, 1 Ti at 1.92 Å
O ×4 at 0.6879 0.9734 0.5894; neighbours 1 P at 1.51 Å, 1 Ti at 1.93 Å
O ×4 at 0.7542 0.7707 0.5738; neighbours 1 P at 1.52 Å, 1 Ti at 1.89 Å
O ×4 at 0.1031 0.0738 0.1843; neighbours 1 P at 1.55 Å, 1 Ti at 1.85 Å
O ×4 at 0.1508 0.6519 0.1750; neighbours 1 P at 1.55 Å, 1 Li at 1.95 Å, 1 Ti at 1.99 Å
O ×4 at 0.5927 0.9221 0.1027; neighbours 1 P at 1.55 Å, 1 Ti at 1.94 Å, 1 Li at 1.99 Å
O ×4 at 0.4781 0.6813 0.0886; neighbours 1 P at 1.53 Å, 1 Ti at 1.97 Å, 1 Li at 1.98 Å
O ×4 at 0.6774 0.5278 0.0899; neighbours 1 P at 1.54 Å, 1 Ti at 1.85 Å
O ×4 at 0.7623 0.7260 0.0704; neighbours 1 P at 1.53 Å, 1 Li at 1.90 Å, 1 Ti at 2.02 Å
Volume 216.3 Å³ per formula unit, formation energy -50.72 eV per formula unit

### LiTiP5O15
Space group Pc (No. 7), 44 atoms in the conventional cell
Cell: a = 5.094 Å, b = 10.303 Å, c = 12.675 Å, β = 108.48 °
Li ×2 at 0.8956 0.5608 0.3916; neighbours 3 O at 1.85–1.88 Å
Ti ×2 at 0.1040 0.9891 0.0301; neighbours 6 O at 1.89–1.97 Å
P ×2 at 0.1040 0.0332 0.2786; neighbours 4 O at 1.50–1.57 Å
P ×2 at 0.5179 0.8161 0.9411; neighbours 4 O at 1.50–1.61 Å
P ×2 at 0.3867 0.4168 0.1028; neighbours 4 O at 1.45–1.70 Å
P ×2 at 0.3455 0.4362 0.3292; neighbours 4 O at 1.46–1.68 Å
P ×2 at 0.6871 0.8281 0.6068; neighbours 4 O at 1.50–1.61 Å
O ×2 at 0.1311 0.9510 0.1853; neighbours 1 P at 1.50 Å, 1 Ti at 1.97 Å
O ×2 at 0.3510 0.6335 0.7178; neighbours 2 P at 1.59–1.61 Å
O ×2 at 0.8526 0.1260 0.0341; neighbours 1 P at 1.51 Å, 1 Ti at 1.92 Å
O ×2 at 0.3769 0.8849 0.8230; neighbours 2 P at 1.57–1.61 Å
O ×2 at 0.0640 0.4258 0.3366; neighbours 1 P at 1.47 Å, 1 Li at 1.88 Å
O ×2 at 0.8652 0.1350 0.2322; neighbours 2 P at 1.57–1.61 Å
O ×2 at 0.4932 0.5482 0.1092; neighbours 1 P at 1.45 Å
O ×2 at 0.3404 0.8497 0.0124; neighbours 1 P at 1.51 Å, 1 Ti at 1.93 Å
O ×2 at 0.5118 0.5550 0.3549; neighbours 1 P at 1.46 Å, 1 Li at 1.86 Å
O ×2 at 0.4171 0.0996 0.0838; neighbours 1 P at 1.51 Å, 1 Ti at 1.90 Å
O ×2 at 0.8047 0.8708 0.9846; neighbours 1 P at 1.50 Å, 1 Ti at 1.89 Å
O ×2 at 0.5399 0.3255 0.4162; neighbours 2 P at 1.50–1.68 Å
O ×2 at 0.0539 0.0363 0.8741; neighbours 1 P at 1.50 Å, 1 Ti at 1.97 Å
O ×2 at 0.6561 0.3170 0.1060; neighbours 2 P at 1.50–1.70 Å
O ×2 at 0.1506 0.6365 0.5135; neighbours 1 P at 1.47 Å, 1 Li at 1.85 Å
Volume 315.5 Å³ per formula unit, formation energy -54.71 eV per formula unit

### Li3Ti2P3O12
Space group P1 (No. 1), 80 atoms in the conventional cell
Cell: a = 9.763 Å, b = 9.772 Å, c = 9.773 Å, α = 86.87 °, β = 86.70 °, γ = 86.71 °
Li: neighbours 3 to 4 O at 1.83–2.21 Å
Ti: neighbours 6 O at 1.96–2.18 Å, 0 to 3 Ti at 2.86–2.89 Å
P: neighbours 4 O at 1.50–1.57 Å
O: neighbours 1 P at 1.50–1.57 Å, 0 to 3 Li at 1.83–2.21 Å, 0 to 2 Ti at 1.96–2.18 Å
Volume 232.0 Å³ per formula unit, formation energy -55.15 eV per formula unit

### LiTi2P3O12
Space group P1 (No. 1), 36 atoms in the conventional cell
Cell: a = 8.267 Å, b = 8.290 Å, c = 8.791 Å, α = 117.91 °, β = 90.12 °, γ = 119.82 °
Li ×1 at 0.3151 0.3907 0.1369; neighbours 4 O at 1.98–2.14 Å
Li ×1 at 0.7515 0.0597 0.1276; neighbours 4 O at 1.96–2.19 Å
Ti ×1 at 0.8601 0.7192 0.5750; neighbours 6 O at 1.90–1.95 Å
Ti ×1 at 0.3455 0.7084 0.0571; neighbours 6 O at 1.85–2.00 Å
Ti ×1 at 0.6473 0.2954 0.9338; neighbours 6 O at 1.87–2.04 Å
Ti ×1 at 0.1420 0.2854 0.4359; neighbours 6 O at 1.85–2.02 Å
P ×1 at 0.2486 0.2129 0.7543; neighbours 4 O at 1.51–1.53 Å
P ×1 at 0.0328 0.5014 0.2521; neighbours 4 O at 1.50–1.54 Å
P ×1 at 0.4681 0.2217 0.2496; neighbours 4 O at 1.51–1.54 Å
P ×1 at 0.5346 0.7863 0.7539; neighbours 4 O at 1.51–1.54 Å
P ×1 at 0.9631 0.4980 0.7446; neighbours 4 O at 1.51–1.54 Å
P ×1 at 0.7497 0.7814 0.2457; neighbours 4 O at 1.52–1.54 Å
O ×1 at 0.4748 0.2664 0.0979; neighbours 1 P at 1.54 Å, 1 Li at 1.99 Å, 1 Ti at 2.04 Å
O ×1 at 0.7691 0.6075 0.0919; neighbours 1 P at 1.53 Å, 1 Ti at 1.92 Å
O ×1 at 0.1958 0.2047 0.5833; neighbours 1 P at 1.52 Å, 1 Ti at 1.85 Å
O ×1 at 0.1034 0.9947 0.7333; neighbours 1 P at 1.51 Å, 1 Ti at 1.91 Å
O ×1 at 0.2714 0.1705 0.2808; neighbours 1 P at 1.52 Å, 1 Ti at 1.93 Å
O ×1 at 0.8311 0.3178 0.1073; neighbours 1 P at 1.54 Å, 1 Li at 2.00 Å, 1 Ti at 2.03 Å
O ×1 at 0.0162 0.6374 0.4312; neighbours 1 P at 1.50 Å, 1 Ti at 1.95 Å
O ×1 at 0.4554 0.2659 0.7875; neighbours 1 P at 1.53 Å, 1 Ti at 1.88 Å
O ×1 at 0.1732 0.6526 0.1927; neighbours 1 P at 1.54 Å, 1 Ti at 1.88 Å
O ×1 at 0.6333 0.4229 0.4211; neighbours 1 P at 1.51 Å, 1 Ti at 1.92 Å
O ×1 at 0.1170 0.3777 0.2659; neighbours 1 P at 1.54 Å, 1 Li at 1.98 Å, 1 Ti at 2.02 Å
O ×1 at 0.4865 0.0272 0.1957; neighbours 1 P at 1.54 Å, 1 Ti at 1.93 Å, 1 Li at 2.19 Å
O ×1 at 0.5248 0.9835 0.8044; neighbours 1 P at 1.53 Å, 1 Ti at 1.91 Å
O ×1 at 0.8914 0.6274 0.7311; neighbours 1 P at 1.51 Å, 1 Ti at 1.92 Å
O ×1 at 0.3646 0.5791 0.5862; neighbours 1 P at 1.52 Å, 1 Ti at 1.89 Å
O ×1 at 0.8240 0.3436 0.8013; neighbours 1 P at 1.53 Å, 1 Ti at 1.87 Å
O ×1 at 0.5372 0.7167 0.2054; neighbours 1 P at 1.54 Å, 1 Ti at 2.00 Å, 1 Li at 2.14 Å
O ×1 at 0.9800 0.3595 0.5635; neighbours 1 P at 1.52 Å, 1 Ti at 1.90 Å
O ×1 at 0.7279 0.8323 0.7195; neighbours 1 P at 1.51 Å, 1 Ti at 1.90 Å
O ×1 at 0.1665 0.6622 0.8884; neighbours 1 P at 1.54 Å, 1 Ti at 1.85 Å
O ×1 at 0.8844 0.0028 0.2608; neighbours 1 P at 1.54 Å, 1 Li at 1.96 Å, 1 Ti at 2.01 Å
O ×1 at 0.8067 0.8043 0.4221; neighbours 1 P at 1.52 Å, 1 Ti at 1.92 Å
O ×1 at 0.2406 0.3897 0.9185; neighbours 1 P at 1.53 Å, 1 Ti at 1.98 Å, 1 Li at 2.01 Å
O ×1 at 0.5323 0.7598 0.9165; neighbours 1 P at 1.54 Å, 1 Ti at 1.99 Å, 1 Li at 2.02 Å
Volume 219.8 Å³ per formula unit, formation energy -50.65 eV per formula unit

### Li2Ti2P3O12
Space group P2_1/c (No. 14), 76 atoms in the conventional cell
Cell: a = 8.565 Å, b = 8.635 Å, c = 14.713 Å, β = 125.41 °
Li ×4 at 0.9067 0.2250 0.1841; neighbours 4 O at 1.87–1.97 Å
Li ×4 at 0.4710 0.7798 0.6802; neighbours 4 O at 1.93–1.98 Å
Ti ×4 at 0.1314 0.0354 0.3849; neighbours 6 O at 1.97–2.09 Å
Ti ×4 at 0.6428 0.9580 0.8897; neighbours 6 O at 1.85–2.01 Å
P ×4 at 0.9561 0.2505 0.4966; neighbours 4 O at 1.50–1.54 Å
P ×4 at 0.2527 0.3952 0.3544; neighbours 4 O at 1.52–1.54 Å
P ×4 at 0.4573 0.6042 0.8517; neighbours 4 O at 1.51–1.55 Å
O ×4 at 0.0479 0.8319 0.4137; neighbours 1 P at 1.52 Å, 1 Li at 1.93 Å, 1 Ti at 2.03 Å
O ×4 at 0.7653 0.1603 0.9233; neighbours 1 P at 1.54 Å, 1 Ti at 1.95 Å, 1 Li at 1.98 Å
O ×4 at 0.9728 0.1436 0.4219; neighbours 1 P at 1.50 Å, 1 Ti at 1.97 Å
O ×4 at 0.8769 0.8667 0.9434; neighbours 1 P at 1.54 Å, 1 Ti at 1.85 Å
O ×4 at 0.3737 0.0506 0.5359; neighbours 1 P at 1.51 Å, 1 Ti at 1.98 Å
O ×4 at 0.6675 0.9276 0.0227; neighbours 1 P at 1.54 Å, 1 Ti at 1.86 Å
O ×4 at 0.8975 0.0176 0.2178; neighbours 1 P at 1.52 Å, 1 Li at 1.87 Å, 1 Ti at 2.09 Å
O ×4 at 0.5702 0.9857 0.7353; neighbours 1 P at 1.55 Å, 1 Li at 1.93 Å, 1 Ti at 1.99 Å
O ×4 at 0.1678 0.2331 0.3224; neighbours 1 P at 1.52 Å, 1 Li at 1.97 Å, 1 Ti at 2.05 Å
O ×4 at 0.4951 0.7655 0.8216; neighbours 1 P at 1.55 Å, 1 Li at 1.97 Å, 1 Ti at 1.97 Å
O ×4 at 0.2738 0.8874 0.3457; neighbours 1 P at 1.52 Å, 1 Li at 1.94 Å, 1 Ti at 2.07 Å
O ×4 at 0.4176 0.0958 0.8412; neighbours 1 P at 1.53 Å, 1 Li at 1.97 Å, 1 Ti at 2.01 Å
Volume 221.7 Å³ per formula unit, formation energy -53.67 eV per formula unit